Reaction energies between solids at 0 K (calculated)

2 BaO + 3 SiO2 = Ba2Si3O8   -328 ± 20 kJ/mol
2 Na2O + MnO2 = Na4MnO4   -175 ± 14 kJ/mol
TiO2 + Cr2O3 = Cr2TiO5   36 ± 13 kJ/mol
2 AuF3 + PdF2 = PdAu2F8   -58 ± 8 kJ/mol
2 ZrO2 + Rb2O = Rb2Zr2O5   -51 ± 14 kJ/mol
3 Ta2O5 + Eu2O3 = 2 EuTa3O9   -61 ± 40 kJ/mol
BaS + 2 ThS2 = BaTh2S5   -43 ± 18 kJ/mol
2 BaCl2 + YCl3 = Ba2YCl7   -29 ± 7 kJ/mol

---

K2S + HgS -> K2HgS2   -70 ± 11 kJ/mol
3 Ta2O5 + Y2O3 -> 2 YTa3O9   -181 ± 40 kJ/mol
3 Na2O + Tl2O -> 2 Na3TlO2   -59 ± 19 kJ/mol
Ag2Se + 5 Sm2Se3 -> 2 AgSm5Se8   39 ± 80 kJ/mol

---

Re2O7 + Na2O -> 2 NaReO4   -110 ± 5 kcal/mol
Si3N4 + 7 Mg3N2 -> 3 Mg7SiN6   16 ± 30 kcal/mol
3 MoO2 + 2 NiO -> Ni2Mo3O8   -4 ± 5 kcal/mol
3 SiS2 + 2 Ce2S3 -> Ce4Si3S12   -20 ± 10 kcal/mol
7 Lu2Se3 + Cs2Se -> 2 CsLu7Se11   -46 ± 30 kcal/mol
5 SbF3 + 3 NaF -> Na3Sb5F18   -22 ± 4 kcal/mol
GeF4 + 3 CsF -> Cs3GeF7   -71 ± 1.8 kcal/mol
5 CuO + As2O5 -> Cu5As2O10   -34 ± 7 kcal/mol